Crystal structures (computed, from a machine-learned potential, ±0.03 eV per atom)

### ReCl3O2
Space group Pnnm (No. 58), 24 atoms in the conventional cell
Cell: a = 7.952 Å, b = 8.080 Å, c = 7.669 Å
Re ×4 at 0.4277 0.7411 0.0000; neighbours 2 O at 1.69 Å, 4 Cl at 2.27–2.59 Å
Cl ×4 at 0.1695 0.6220 0.0000; neighbours 1 Re at 2.27 Å
Cl ×4 at 0.7881 0.2753 0.5000; neighbours 1 Re at 2.28 Å
Cl ×4 at 0.5000 0.5000 0.7907; neighbours 2 Re at 2.59 Å
O ×8 at 0.3935 0.8637 0.1742; neighbours 1 Re at 1.69 Å
Volume 123.2 Å³ per formula unit, formation energy -6.02 eV per formula unit

---

### Re3Cl10O8
Space group P1 (No. 1), 84 atoms in the conventional cell
Cell: a = 11.495 Å, b = 11.552 Å, c = 15.197 Å, α = 83.22 °, β = 79.04 °, γ = 80.10 °
Re: neighbours 1 to 2 O at 1.65–2.06 Å, 4 to 5 Cl at 2.21–2.73 Å, 0 to 1 Re at 2.83 Å
Cl: neighbours 0 to 1 O at 1.53–1.65 Å, 1 to 2 Re at 2.21–2.73 Å
O: neighbours 0 to 2 Re at 1.65–2.06 Å, 0 to 1 O at 1.21 Å, 0 to 1 Cl at 1.53–1.65 Å
Volume 486.0 Å³ per formula unit, formation energy -10.88 eV per formula unit